Relaxed crystal structures (computed, from a machine-learned potential, ±0.03 eV/atom)

VOF2
Space group P-1 (No. 2), 24 atoms in the conventional cell
Cell: a = 5.100 Å, b = 5.114 Å, c = 13.106 Å, α = 90.25 °, β = 90.63 °, γ = 119.75 °
V ×2; neighbours 2 O at 1.62–2.15 Å, 4 F at 1.88–1.96 Å
V ×2; neighbours 2 O at 1.63–1.65 Å, 4 F at 1.89–2.07 Å
V ×1; neighbours 4 F at 1.90 Å, 2 O at 2.00 Å
V ×1; neighbours 4 F at 1.90–1.96 Å, 2 O at 1.95 Å
O ×2; neighbours 2 V at 1.65–1.95 Å
O ×2; neighbours 2 V at 1.63–2.15 Å
O ×2; neighbours 2 V at 1.62–2.00 Å
F ×2; neighbours 2 V at 1.91–1.96 Å
F ×2; neighbours 2 V at 1.90–1.95 Å
F ×2; neighbours 2 V at 1.88–2.07 Å
F ×2; neighbours 2 V at 1.89–1.96 Å
F ×2; neighbours 2 V at 1.90–2.04 Å
F ×2; neighbours 2 V at 1.93 Å
Volume 49.5 Å³ per formula unit, formation energy -2.822 eV/atom

V3O5F
Space group P1 (No. 1), 9 atoms in the conventional cell
Cell: a = 4.881 Å, b = 5.026 Å, c = 5.325 Å, α = 92.35 °, β = 115.08 °, γ = 118.98 °
V ×1; neighbours 5 O at 1.71–2.00 Å, 1 F at 2.15 Å, 3 V at 2.78–2.82 Å
V ×1; neighbours 5 O at 1.90–2.03 Å, 1 F at 2.10 Å, 1 V at 2.78 Å
V ×1; neighbours 5 O at 1.77–2.18 Å, 1 F at 2.06 Å, 2 V at 2.80–2.82 Å
O ×1; neighbours 3 V at 1.71–2.18 Å
O ×1; neighbours 3 V at 1.90 Å
O ×1; neighbours 3 V at 1.89–2.03 Å
O ×1; neighbours 3 V at 1.86–1.94 Å
O ×1; neighbours 3 V at 1.77–2.03 Å
F ×1; neighbours 3 V at 2.06–2.15 Å
Volume 98.4 Å³ per formula unit, formation energy -2.533 eV/atom

VO2F
Space group Cc (No. 9), 48 atoms in the conventional cell
Cell: a = 16.978 Å, b = 5.060 Å, c = 7.451 Å, β = 112.53 °
V ×4; neighbours 4 O at 1.63–2.21 Å, 2 F at 1.94–2.08 Å
V ×4; neighbours 4 O at 1.61–2.26 Å, 2 F at 1.91 Å
V ×4; neighbours 4 O at 1.61–2.25 Å, 2 F at 1.87–1.94 Å
O ×4; neighbours 2 V at 1.63–2.21 Å
O ×4; neighbours 2 V at 1.63–2.11 Å
O ×4; neighbours 2 V at 1.61–2.26 Å
O ×4; neighbours 2 V at 1.66–1.93 Å
O ×4; neighbours 2 V at 1.65–2.09 Å
O ×4; neighbours 2 V at 1.61–2.25 Å
F ×4; neighbours 2 V at 1.91–1.94 Å
F ×4; neighbours 2 V at 1.92 Å
F ×4; neighbours 2 V at 1.87–2.08 Å
Volume 49.3 Å³ per formula unit, formation energy -2.469 eV/atom

V4O7F5
Space group P1 (No. 1), 16 atoms in the conventional cell
Cell: a = 5.153 Å, b = 5.313 Å, c = 7.270 Å, α = 89.43 °, β = 89.04 °, γ = 89.86 °
V ×1; neighbours 3 O at 1.62–2.23 Å, 3 F at 1.92–2.01 Å
V ×1; neighbours 3 O at 1.61–2.14 Å, 3 F at 1.92–1.95 Å
V ×1; neighbours 4 O at 1.61–2.20 Å, 2 F at 1.93–1.94 Å
V ×1; neighbours 4 O at 1.63–2.18 Å, 2 F at 1.91 Å
O ×1; neighbours 2 V at 1.64–2.14 Å
O ×1; neighbours 2 V at 1.62–2.20 Å
O ×1; neighbours 2 V at 1.61–2.18 Å
O ×1; neighbours 2 V at 1.64–2.00 Å
O ×1; neighbours 2 V at 1.63–2.14 Å
O ×1; neighbours 2 V at 1.61–2.23 Å
O ×1; neighbours 2 V at 1.63–2.13 Å
F ×1; neighbours 2 V at 1.92–1.95 Å
F ×1; neighbours 2 V at 1.93 Å
F ×1; neighbours 2 V at 1.92–2.01 Å
F ×1; neighbours 2 V at 1.92–1.94 Å
F ×1; neighbours 2 V at 1.91–1.95 Å
Volume 199.0 Å³ per formula unit, formation energy -2.561 eV/atom

V6O5F19
Space group P1 (No. 1), 30 atoms in the conventional cell
Cell: a = 5.697 Å, b = 5.717 Å, c = 12.167 Å, α = 88.55 °, β = 76.48 °, γ = 83.57 °
V ×1; neighbours 1 O at 1.57 Å, 4 F at 1.74–1.91 Å
V ×1; neighbours 2 O at 1.56–2.69 Å, 4 F at 1.74–1.93 Å
V ×1; neighbours 2 O at 1.57–2.13 Å, 4 F at 1.74–2.61 Å
V ×1; neighbours 5 F at 1.72–1.92 Å, 1 O at 2.55 Å
V ×1; neighbours 2 O at 1.56–2.70 Å, 4 F at 1.74–1.93 Å
V ×1; neighbours 2 O at 1.59–2.66 Å, 4 F at 1.73–2.18 Å
O ×1; neighbours 2 V at 1.57–2.66 Å
O ×1; neighbours 2 V at 1.56–2.70 Å
O ×1; neighbours 2 V at 1.59–2.13 Å
O ×1; neighbours 2 V at 1.57–2.55 Å
O ×1; neighbours 2 V at 1.56–2.69 Å
F ×1; neighbours 2 V at 1.91–1.92 Å
F ×1; neighbours 2 V at 1.79–2.18 Å
F ×1; neighbours 1 V at 1.74 Å
F ×1; neighbours 1 V at 1.74 Å
F ×1; neighbours 1 V at 1.74 Å
F ×1; neighbours 1 V at 1.74 Å
F ×1; neighbours 1 V at 1.74 Å
F ×1; neighbours 1 V at 1.72 Å
F ×1; neighbours 1 V at 1.75 Å
F ×1; neighbours 2 V at 1.92 Å
F ×1; neighbours 2 V at 1.73–2.61 Å
F ×1; neighbours 1 V at 1.72 Å
F ×1; neighbours 1 V at 1.74 Å
F ×1; neighbours 1 V at 1.73 Å
F ×1; neighbours 1 V at 1.74 Å
F ×1; neighbours 1 V at 1.73 Å
F ×1; neighbours 1 V at 1.74 Å
F ×1; neighbours 2 V at 1.92 Å
F ×1; neighbours 2 V at 1.91–1.92 Å
Volume 382.9 Å³ per formula unit, formation energy -2.662 eV/atom

V3O4F2
Space group P-1 (No. 2), 18 atoms in the conventional cell
Cell: a = 4.565 Å, b = 5.485 Å, c = 7.518 Å, α = 93.83 °, β = 90.17 °, γ = 90.51 °
V ×2; neighbours 4 O at 1.75–2.00 Å, 2 F at 2.06–2.13 Å, 1 V at 2.87 Å
V ×1; neighbours 4 O at 1.96–2.00 Å, 2 F at 2.01 Å
V ×2; neighbours 4 O at 1.87–2.01 Å, 2 F at 2.06–2.09 Å
V ×1; neighbours 4 O at 1.95 Å, 2 F at 1.97 Å
O ×2; neighbours 3 V at 1.87–1.96 Å
O ×2; neighbours 3 V at 1.75–2.01 Å
O ×2; neighbours 3 V at 1.90–2.00 Å
O ×2; neighbours 3 V at 1.83–2.00 Å
F ×2; neighbours 3 V at 2.06–2.13 Å
F ×2; neighbours 3 V at 1.97–2.06 Å
Volume 93.9 Å³ per formula unit, formation energy -2.710 eV/atom

V2O3F3
Space group P1 (No. 1), 8 atoms in the conventional cell
Cell: a = 5.075 Å, b = 5.110 Å, c = 5.236 Å, α = 117.67 °, β = 91.02 °, γ = 118.95 °
V ×1; neighbours 3 O at 1.60–2.24 Å, 3 F at 1.93–1.95 Å
V ×1; neighbours 3 O at 1.61–2.27 Å, 3 F at 1.90–2.02 Å
O ×1; neighbours 2 V at 1.61–2.24 Å
O ×1; neighbours 2 V at 1.65–1.95 Å
O ×1; neighbours 2 V at 1.60–2.27 Å
F ×1; neighbours 2 V at 1.92–1.94 Å
F ×1; neighbours 2 V at 1.93–2.02 Å
F ×1; neighbours 2 V at 1.90–1.95 Å
Volume 100.0 Å³ per formula unit, formation energy -2.668 eV/atom

V2O3F
Space group P1 (No. 1), 24 atoms in the conventional cell
Cell: a = 4.584 Å, b = 5.916 Å, c = 9.632 Å, α = 72.35 °, β = 87.97 °, γ = 89.59 °
V ×1; neighbours 5 O at 1.71–2.01 Å, 1 F at 2.27 Å
V ×1; neighbours 5 O at 1.96–2.01 Å, 1 F at 2.06 Å, 1 V at 2.82 Å
V ×1; neighbours 5 O at 1.71–2.00 Å, 1 F at 2.34 Å
V ×1; neighbours 4 O at 1.83–1.87 Å, 2 F at 2.06–2.12 Å, 1 V at 2.82 Å
V ×1; neighbours 4 O at 1.92–2.05 Å, 2 F at 2.00 Å, 1 V at 2.85 Å
V ×1; neighbours 5 O at 1.94–2.04 Å, 1 F at 2.04 Å
V ×1; neighbours 4 O at 1.76–2.05 Å, 2 F at 2.03–2.05 Å
V ×1; neighbours 4 O at 1.88–2.04 Å, 2 F at 2.01 Å, 1 V at 2.85 Å
O ×1; neighbours 3 V at 1.71–2.05 Å
O ×1; neighbours 3 V at 1.84–1.96 Å
O ×1; neighbours 3 V at 1.86–2.00 Å
O ×1; neighbours 3 V at 1.85–1.99 Å
O ×1; neighbours 3 V at 1.76–2.01 Å
O ×1; neighbours 3 V at 1.93–1.95 Å
O ×1; neighbours 3 V at 1.83–1.96 Å
O ×1; neighbours 3 V at 1.92–1.94 Å
O ×1; neighbours 3 V at 1.84–2.01 Å
O ×1; neighbours 3 V at 1.91–1.96 Å
O ×1; neighbours 3 V at 1.71–2.05 Å
O ×1; neighbours 3 V at 1.88–1.96 Å
F ×1; neighbours 3 V at 2.00–2.27 Å
F ×1; neighbours 3 V at 2.05–2.12 Å
F ×1; neighbours 3 V at 2.01–2.06 Å
F ×1; neighbours 3 V at 2.03–2.34 Å
Volume 62.2 Å³ per formula unit, formation energy -2.660 eV/atom